Polymorphs of CF (computed, from a machine-learned potential, ±1.3 kJ/mol)

a) P2_1/c, 24.2 Å³ per formula unit, relative energy 19.6 kJ/mol
   C: 1 F at 1.33 Å, 2 C at 1.33–1.45 Å
   F: 1 C at 1.33 Å

b) P6_3/m, 23.9 Å³ per formula unit, relative energy 0.0 kJ/mol
   C: 2 to 3 C at 1.39–1.58 Å, 0 to 2 F at 1.34 Å
   F: 1 C at 1.34 Å

Polymorphs of CH (±7 meV/atom)

1) P-3m1, 12.7 Å³ per formula unit, relative energy 0 meV/atom; a = 2.522 Å, c = 4.617 Å
   H (0.333, 0.667, 0.289): 1 C at 1.10 Å
   C (0.333, 0.667, 0.050): 1 H at 1.10 Å, 3 C at 1.53 Å

2) C2/m, 17.3 Å³ per formula unit, relative energy 80 meV/atom; a = 5.824 Å, b = 10.424 Å, c = 4.707 Å, β = 104.1 °
   H (0.158, 0.205, 0.229): 1 C at 1.08 Å
   H (0.864, 0.416, 0.669): 1 C at 1.09 Å
   C (0.180, 0.000, 0.263): 3 C at 1.39–1.50 Å
   C (0.378, 0.000, 0.535): 2 H at 1.09 Å, 2 C at 1.50–1.53 Å
   C (0.089, 0.115, 0.129): 1 H at 1.08 Å, 2 C at 1.39 Å

3) C2/m, 17.8 Å³ per formula unit, relative energy 168 meV/atom; a = 5.398 Å, b = 5.381 Å, c = 2.459 Å, β = 95.5 °
   H (0.736, 0.500, 0.704): 1 C at 1.09 Å
   C (0.939, 0.500, 0.745): 1 H at 1.09 Å, 2 C at 1.36–1.43 Å

4) I2_13, 9.8 Å³ per formula unit, relative energy 239 meV/atom; a = 4.285 Å
   H (0.442, 0.558, 0.058): 1 C at 1.08 Å
   C (0.588, 0.412, 0.912): 1 H at 1.08 Å, 3 C at 1.58 Å

Polymorphs of CH2BrCl (±0.8 kcal/mol)

a) C2/c, 83.9 Å³ per formula unit, energy above the lowest 0.0 kcal/mol; a = 11.713 Å, b = 4.346 Å, c = 14.054 Å, β = 110.3 °
   H (0.164, 0.649, 0.532): 1 C at 1.08 Å
   H (0.214, 0.757, 0.664): 1 C at 1.08 Å
   C (0.195, 0.569, 0.610): 2 H at 1.08 Å, 1 Cl at 1.76 Å, 1 Br at 1.93 Å
   Br (0.845, 0.845, 0.635): 1 C at 1.93 Å
   Cl (0.080, 0.335, 0.627): 1 C at 1.76 Å
b) C2/c, 85.0 Å³ per formula unit, energy above the lowest 0.0 kcal/mol; a = 11.842 Å, b = 4.323 Å, c = 14.377 Å, β = 112.5 °
   H (0.894, 0.357, 0.978): 1 C at 1.08 Å
   H (0.838, 0.514, 0.852): 1 C at 1.08 Å
   C (0.861, 0.308, 0.898): 2 H at 1.08 Å, 1 Cl at 1.77 Å, 1 Br at 1.93 Å
   Br (0.712, 0.071, 0.865): 1 C at 1.93 Å
   Cl (0.474, 0.601, 0.871): 1 C at 1.77 Å
c) P2_12_12, 83.5 Å³ per formula unit, energy above the lowest 0.0 kcal/mol; a = 4.148 Å, b = 9.797 Å, c = 8.221 Å
   H (0.315, 0.048, 0.212): 1 C at 1.08 Å
   H (0.684, 0.451, 0.308): 1 C at 1.08 Å
   C (0.500, 0.000, 0.286): 2 H at 1.08 Å, 2 Cl at 1.77 Å
   C (0.500, 0.500, 0.236): 2 H at 1.08 Å, 2 Br at 1.93 Å
   Br (0.297, 0.361, 0.105): 1 C at 1.93 Å
   Cl (0.682, 0.128, 0.406): 1 C at 1.77 Å

Polymorphs of CH2O (±3 kJ/mol)

A) R3c, 32.6 Å³ per formula unit, relative energy 0.0 kJ/mol
   H: 1 C at 1.08 Å
   H: 1 C at 1.10 Å
   C: 2 H at 1.08 Å, 2 O at 1.41 Å
   O: 2 C at 1.41 Å
B) P2_12_12, 36.3 Å³ per formula unit, relative energy 1.2 kJ/mol
   H: 1 O at 0.97 Å
   H: 1 O at 0.98 Å
   C: 2 C at 1.23–1.36 Å
   C: 2 C at 1.23–1.36 Å
   O: 2 H at 0.97 Å
C) C222_1, 30.3 Å³ per formula unit, relative energy 3.3 kJ/mol
   H: 1 C at 1.09 Å
   H: 1 C at 1.09 Å
   C: 2 H at 1.09 Å, 2 O at 1.40 Å
   C: 2 H at 1.09 Å, 2 O at 1.41 Å
   O: 2 C at 1.40 Å